Crystal structures of Sb2O5 (calculated, ±5 kJ/mol)

a) Pbam, 83.1 Å³ per formula unit, energy above the lowest 51.7 kJ/mol; a = 6.196 Å, b = 7.222 Å, c = 3.714 Å
   Sb (0.274, 0.384, 0.500): 6 O at 1.89–2.07 Å
   O (0.306, 0.344, 0.000): 2 Sb at 1.89 Å
   O (0.607, 0.357, 0.500): 3 Sb at 2.01–2.07 Å
   O (0.000, 0.500, 0.500): 2 Sb at 1.89 Å
b) Cmmm, 92.6 Å³ per formula unit, energy above the lowest 72.6 kJ/mol; a = 3.869 Å, b = 12.721 Å, c = 3.761 Å
   Sb (0.500, 0.352, 0.000): 6 O at 1.88–2.09 Å
   O (0.000, 0.312, 0.000): 3 Sb at 2.00–2.09 Å
   O (0.000, 0.152, 0.500): 2 Sb at 1.88 Å
   O (0.000, 0.000, 0.000): 2 Sb at 1.88 Å
c) C2/c, 78.5 Å³ per formula unit, energy above the lowest 0.0 kJ/mol; a = 12.584 Å, b = 4.759 Å, c = 5.400 Å, β = 103.9 °
   Sb (0.138, 0.759, 0.279): 6 O at 1.89–2.09 Å
   O (0.500, 0.077, 0.250): 2 Sb at 1.91 Å
   O (0.397, 0.588, 0.052): 2 Sb at 1.89–1.91 Å
   O (0.297, 0.080, 0.876): 3 Sb at 2.03–2.09 Å
d) P2_1/c, 90.2 Å³ per formula unit, energy above the lowest 62.5 kJ/mol; a = 8.157 Å, b = 4.784 Å, c = 9.841 Å, β = 110.0 °
   Sb (0.688, 0.519, 0.544): 6 O at 1.93–2.12 Å
   Sb (0.112, 0.985, 0.170): 6 O at 1.88–2.08 Å
   O (0.484, 0.719, 0.418): 2 Sb at 1.93–1.95 Å
   O (0.903, 0.299, 0.688): 3 Sb at 1.98–2.12 Å
   O (0.275, 0.231, 0.294): 2 Sb at 1.88–1.93 Å
   O (0.095, 0.206, 0.983): 3 Sb at 2.05–2.09 Å
   O (0.277, 0.787, 0.108): 2 Sb at 1.91–1.96 Å